## Relaxed crystal structures (computed, ±0.05 eV/atom)

### SmCu4Ag
Space group F-43m (No. 216), 24 atoms in the conventional cell
Cell: a = 7.150 Å
Sm ×4 at 0.2500 0.7500 0.7500
Cu ×16 at 0.1264 0.6264 0.1264
Ag ×4 at 0.5000 0.5000 0.0000
Volume 91.4 Å³ per formula unit, formation energy -0.207 eV/atom

---

### SrCu4Ag
Space group Cmmm (No. 65), 12 atoms in the conventional cell
Cell: a = 5.120 Å, b = 9.640 Å, c = 4.128 Å
Sr ×2 at 0.0000 0.5000 0.0000
Cu ×4 at 0.5000 0.3135 0.0000
Cu ×4 at 0.2500 0.2500 0.5000
Ag ×2 at 0.5000 0.5000 0.5000
Volume 101.9 Å³ per formula unit, formation energy -0.063 eV/atom

---

### TbCu4Ag
Space group F-43m (No. 216), 24 atoms in the conventional cell
Cell: a = 7.107 Å
Tb ×4 at 0.2500 0.7500 0.7500
Cu ×16 at 0.6262 0.3738 0.3738
Ag ×4 at 0.0000 0.0000 0.0000
Volume 89.7 Å³ per formula unit, formation energy -0.219 eV/atom

---

### CuAgTe
Space group F-43m (No. 216), 12 atoms in the conventional cell
Cell: a = 6.395 Å
Cu ×4 at 0.5000 0.5000 0.5000
Ag ×4 at 0.0000 0.0000 0.0000
Te ×4 at 0.7500 0.7500 0.7500
Volume 65.4 Å³ per formula unit, formation energy -0.011 eV/atom